# Crystal structure (calculated, ±0.7 kcal/mol per atom)

### Tl2NiS2
Space group C2/m (No. 12), 10 atoms in the conventional cell
Cell: a = 11.346 Å, b = 3.809 Å, c = 4.802 Å, β = 90.28 °
Tl ×4 at 0.3757 0.0000 0.7643; neighbours 7 S at 2.69–3.55 Å
Ni ×2 at 0.5000 0.5000 0.5000; neighbours 2 S at 2.16 Å
S ×4 at 0.3609 0.5000 0.1908; neighbours 1 Ni at 2.16 Å, 7 Tl at 2.69–3.55 Å
Volume 103.8 Å³ per formula unit, formation energy -26 kcal/mol